## Ternary chlorides from HoCl3 and chlorides of the alkali metals (computed, machine-learned potential, ±7 kJ/mol)

element  reaction                   energy per formula unit of product (kJ/mol)
Na       3 NaCl + HoCl3 → Na3HoCl6  -50
K        3 KCl + HoCl3 → K3HoCl6    -97
Rb       3 RbCl + HoCl3 → Rb3HoCl6  -120
Cs       3 CsCl + HoCl3 → Cs3HoCl6  -60

---

## Ternary chlorides from SbCl5 and chlorides of the alkali metals (±6 kJ/mol)

- Na: reaction NaCl + SbCl5 ⟶ NaSbCl6, reaction energy per formula unit formed -33 kJ/mol
- K: reaction KCl + SbCl5 ⟶ KSbCl6, reaction energy per formula unit formed -64 kJ/mol
- Rb: reaction RbCl + SbCl5 ⟶ RbSbCl6, reaction energy per formula unit formed -85 kJ/mol
- Cs: reaction CsCl + SbCl5 ⟶ CsSbCl6, reaction energy per formula unit formed -101 kJ/mol

---

## Ternary chlorides from NbCl5 and chlorides of the alkali metals

- Na: reaction NaCl + NbCl5 -> NaNbCl6, energy per formula unit of product -2 kJ/mol
- K: reaction KCl + NbCl5 -> KNbCl6, energy per formula unit of product -23 kJ/mol
- Rb: reaction RbCl + NbCl5 -> RbNbCl6, energy per formula unit of product -45 kJ/mol
- Cs: reaction CsCl + NbCl5 -> CsNbCl6, energy per formula unit of product -63 kJ/mol

---

## Average Li voltages between lowest structures, 0 K (±0.12 V)

composition without Li  step              Li per unit of it  voltage against Li metal (V)
TiCl3                   TiCl3 to LiTiCl3  0 to 1             1.89
VCl4                    VCl4 to Li2VCl4   0 to 2             3.56
WCl6                    WCl6 to LiWCl6    0 to 1             3.45